# Relaxed crystal structures (computed, machine-learned potential, ±1.5 kcal/mol per atom)

### CoZn
Space group P-6m2 (No. 187), 2 atoms in the conventional cell
Cell: a = 2.595 Å, c = 4.184 Å
Zn ×1 at 0.0000 0.0000 0.5000; neighbours 6 Co at 2.57 Å, 6 Zn at 2.60 Å
Co ×1 at 0.3333 0.6667 0.0000; neighbours 6 Zn at 2.57 Å, 6 Co at 2.60 Å
Volume 24.4 Å³ per formula unit, formation energy 1 kcal/mol
Same arrangement of atoms: ErZr, PrSm, LiIr, CrIr

### Mn2P3O11
Space group Cc (No. 9), 64 atoms in the conventional cell
Cell: a = 11.467 Å, b = 8.283 Å, c = 8.610 Å, β = 114.22 °
Mn ×4 at 0.3751 0.2615 0.4592; neighbours 6 O at 1.80–1.99 Å
Mn ×4 at 0.6227 0.2598 0.0441; neighbours 6 O at 1.82–2.17 Å
P ×4 at 0.3914 0.0574 0.7848; neighbours 4 O at 1.49–1.60 Å
P ×4 at 0.5014 0.5393 0.7568; neighbours 4 O at 1.51–1.56 Å
P ×4 at 0.6116 0.0642 0.7101; neighbours 4 O at 1.50–1.57 Å
O ×4 at 0.3160 0.8503 0.1177; neighbours 1 P at 1.54 Å, 2 Mn at 1.99–2.17 Å
O ×4 at 0.4463 0.8314 0.4336; neighbours 1 P at 1.49 Å, 1 Mn at 2.00 Å
O ×4 at 0.0746 0.9417 0.9151; neighbours 1 P at 1.51 Å, 1 Mn at 1.82 Å
O ×4 at 0.3144 0.0808 0.3089; neighbours 1 P at 1.51 Å, 1 Mn at 1.91 Å
O ×4 at 0.5394 0.8226 0.0610; neighbours 1 P at 1.53 Å, 1 Mn at 1.86 Å
O ×4 at 0.9223 0.9402 0.5984; neighbours 1 P at 1.53 Å, 1 Mn at 1.84 Å
O ×4 at 0.5964 0.6490 0.7289; neighbours 1 P at 1.51 Å, 1 Mn at 1.89 Å
O ×4 at 0.6956 0.8370 0.3685; neighbours 1 P at 1.54 Å, 2 Mn at 1.98–2.16 Å
O ×4 at 0.6853 0.9349 0.6685; neighbours 1 P at 1.50 Å, 1 Mn at 1.91 Å
O ×4 at 0.3986 0.6428 0.7860; neighbours 1 P at 1.56 Å, 1 Mn at 1.80 Å
O ×4 at 0.5089 0.0223 0.2583; neighbours 2 P at 1.57–1.60 Å
Volume 186.4 Å³ per formula unit, formation energy -830 kcal/mol

### CsPbF3
Space group R3c (No. 161), 30 atoms in the conventional cell
Cell: a = 6.888 Å, c = 15.677 Å
Cs ×6 at 0.3333 0.6667 0.4230; neighbours 12 F at 3.02–3.90 Å
Pb ×6 at 0.3333 0.6667 0.6752; neighbours 6 F at 2.27–2.60 Å
F ×18 at 0.9516 0.4119 0.2500; neighbours 2 Pb at 2.27–2.60 Å, 4 Cs at 3.02–3.90 Å
Volume 107.4 Å³ per formula unit, formation energy -297 kcal/mol

### TiSi2
Space group Cmcm (No. 63), 12 atoms in the conventional cell
Cell: a = 3.527 Å, b = 13.553 Å, c = 3.557 Å
Ti ×4 at 0.5000 0.6034 0.7500; neighbours 10 Si at 2.58–2.82 Å, 6 Ti at 3.32–3.56 Å
Si ×4 at 0.5000 0.9412 0.7500; neighbours 2 Si at 2.39 Å, 6 Ti at 2.58–2.82 Å
Si ×4 at 0.0000 0.7503 0.7500; neighbours 4 Si at 2.50 Å, 4 Ti at 2.66 Å
Volume 42.5 Å³ per formula unit, formation energy -36 kcal/mol

### UFe5Co5Si2
Space group Cm (No. 8), 26 atoms in the conventional cell
Cell: a = 11.417 Å, b = 4.811 Å, c = 8.057 Å, β = 133.86 °
U ×2 at 0.4999 0.5000 0.0010; neighbours 6 Co at 2.79–3.07 Å, 10 Fe at 2.96–3.12 Å, 4 Si at 3.14 Å, 2 U at 4.81 Å
Fe ×4 at 0.7502 0.2512 0.9975; neighbours 5 Co at 2.36–2.54 Å, 5 Fe at 2.38–2.42 Å, 2 U at 3.08–3.12 Å
Fe ×2 at 0.5024 0.0000 0.2181; neighbours 2 Si at 2.39 Å, 4 Fe at 2.41–3.46 Å, 5 Co at 2.59–2.65 Å, 2 U at 2.96 Å
Fe ×2 at 0.5004 0.0000 0.7868; neighbours 4 Fe at 2.40–3.46 Å, 2 Si at 2.41 Å, 5 Co at 2.52–2.63 Å, 2 U at 2.96 Å
Fe ×2 at 0.2316 0.5000 0.2334; neighbours 2 Si at 2.35 Å, 4 Fe at 2.38–2.60 Å, 4 Co at 2.52–2.61 Å, 2 U at 3.07 Å
Co ×2 at 0.4969 0.5000 0.6506; neighbours 6 Co at 2.47–2.97 Å, 2 Si at 2.48 Å, 5 Fe at 2.52–2.63 Å, 1 U at 2.80 Å
Co ×2 at 0.5003 0.5000 0.3476; neighbours 6 Co at 2.47–2.97 Å, 2 Si at 2.49 Å, 5 Fe at 2.52–2.63 Å, 1 U at 2.79 Å
Co ×2 at 0.6476 0.0000 0.6461; neighbours 7 Co at 2.42–2.97 Å, 2 Si at 2.46 Å, 4 Fe at 2.50–2.60 Å, 1 U at 2.90 Å
Co ×2 at 0.3531 0.0000 0.3561; neighbours 5 Co at 2.42–2.96 Å, 2 Si at 2.47 Å, 6 Fe at 2.54–2.61 Å, 1 U at 2.91 Å
Co ×2 at 0.7682 0.5000 0.7630; neighbours 2 Si at 2.31 Å, 4 Fe at 2.36–2.65 Å, 4 Co at 2.52–2.60 Å, 2 U at 3.07 Å
Si ×4 at 0.7496 0.7498 0.5012; neighbours 5 Co at 2.31–2.49 Å, 3 Fe at 2.35–2.41 Å, 2 Si at 2.40 Å, 2 U at 3.14 Å
Volume 159.6 Å³ per formula unit, formation energy -40 kcal/mol

### Li12Mn2O9
Space group P1 (No. 1), 23 atoms in the conventional cell
Cell: a = 5.569 Å, b = 5.646 Å, c = 8.011 Å, α = 87.70 °, β = 87.21 °, γ = 62.35 °
Li ×1 at 0.6988 0.9436 0.9210; neighbours 4 O at 1.87–2.09 Å
Li ×1 at 0.9484 0.7115 0.5831; neighbours 4 O at 1.88–2.16 Å
Li ×1 at 0.3404 0.9366 0.5706; neighbours 4 O at 1.89–2.19 Å
Li ×1 at 0.0240 0.9640 0.2604; neighbours 4 O at 1.90–2.02 Å
Li ×1 at 0.9990 0.0255 0.7725; neighbours 4 O at 1.91–2.17 Å
Li ×1 at 0.3647 0.6798 0.9188; neighbours 4 O at 1.86–2.01 Å
Li ×1 at 0.6906 0.3690 0.5810; neighbours 4 O at 1.91–2.26 Å
Li ×1 at 0.0361 0.6224 0.0853; neighbours 4 O at 1.95–2.20 Å
Li ×1 at 0.7154 0.2975 0.0673; neighbours 4 O at 1.93–2.10 Å
Li ×1 at 0.6212 0.0765 0.4041; neighbours 4 O at 1.85–2.13 Å
Li ×1 at 0.0710 0.3315 0.3970; neighbours 4 O at 1.86–1.97 Å
Li ×1 at 0.2939 0.0594 0.0789; neighbours 4 O at 1.91–2.17 Å
Mn ×1 at 0.6229 0.6704 0.2728; neighbours 4 O at 1.84–1.89 Å
Mn ×1 at 0.3066 0.3308 0.7560; neighbours 4 O at 1.84–1.94 Å
O ×1 at 0.9170 0.7092 0.3507; neighbours 5 Li at 1.88–2.20 Å, 1 Mn at 1.89 Å
O ×1 at 0.3438 0.0044 0.3230; neighbours 1 Mn at 1.85 Å, 5 Li at 1.86–2.01 Å
O ×1 at 0.0199 0.9611 0.0087; neighbours 7 Li at 1.91–2.02 Å
O ×1 at 0.6466 0.6755 0.0363; neighbours 5 Li at 1.86–2.17 Å, 1 Mn at 1.89 Å
O ×1 at 0.2808 0.6686 0.6844; neighbours 5 Li at 1.89–2.26 Å, 1 Mn at 1.91 Å
O ×1 at 0.7452 0.3137 0.3266; neighbours 1 Mn at 1.84 Å, 5 Li at 1.85–2.10 Å
O ×1 at 0.3838 0.3220 0.9780; neighbours 1 Mn at 1.84 Å, 5 Li at 1.91–2.09 Å
O ×1 at 0.6392 0.0405 0.6695; neighbours 1 Mn at 1.94 Å, 6 Li at 1.98–2.19 Å
O ×1 at 0.0483 0.2980 0.6346; neighbours 1 Mn at 1.86 Å, 5 Li at 1.91–2.16 Å
Volume 222.8 Å³ per formula unit, formation energy -1075 kcal/mol